Crystal structures (calculated, from a machine-learned potential, ±0.03 eV/atom)

MoW2Te2Se2S2
Space group P3m1 (No. 156), 9 atoms in the conventional cell
Cell: a = 3.303 Å, c = 28.895 Å
Te ×1 at 0.6667 0.3333 0.0517
Te ×1 at 0.6667 0.3333 0.1821
Mo ×1 at 0.3333 0.6667 0.1168
W ×1 at 0.3333 0.6667 0.5703
W ×1 at 0.6667 0.3333 0.3538
Se ×1 at 0.3333 0.6667 0.4114
Se ×1 at 0.3333 0.6667 0.2963
S ×1 at 0.6667 0.3333 0.5177
S ×1 at 0.6667 0.3333 0.6229
Volume 272.9 Å³ per formula unit, formation energy -0.539 eV/atom

MoW2Te2Se2S2
Space group P3m1 (No. 156), 9 atoms in the conventional cell
Cell: a = 3.302 Å, c = 29.543 Å
Te ×1 at 0.3333 0.6667 0.4086
Te ×1 at 0.3333 0.6667 0.2809
Mo ×1 at 0.6667 0.3333 0.3448
W ×1 at 0.3333 0.6667 0.1200
W ×1 at 0.3333 0.6667 0.5762
Se ×1 at 0.6667 0.3333 0.5199
Se ×1 at 0.6667 0.3333 0.6325
S ×1 at 0.6667 0.3333 0.0685
S ×1 at 0.6667 0.3333 0.1715
Volume 279.0 Å³ per formula unit, formation energy -0.541 eV/atom